Crystal structures (calculated, machine-learned potential, ±0.03 eV/atom)

Sr3GeO5
Space group I4cm (No. 108), 36 atoms in the conventional cell
Cell: a = 6.849 Å, c = 11.182 Å
Sr ×4; neighbours 10 O at 2.69–2.90 Å
Sr ×8; neighbours 8 O at 2.43–2.80 Å
Ge ×4; neighbours 4 O at 1.74 Å
O ×4; neighbours 6 Sr at 2.51–2.90 Å
O ×8; neighbours 1 Ge at 1.74 Å, 5 Sr at 2.44–2.84 Å
O ×8; neighbours 1 Ge at 1.74 Å, 5 Sr at 2.43–2.88 Å
Volume 131.1 Å³ per formula unit, formation energy -2.901 eV/atom

---

Li5V3P8O29
Space group P1 (No. 1), 90 atoms in the conventional cell
Cell: a = 9.571 Å, b = 9.573 Å, c = 14.020 Å, α = 90.53 °, β = 90.93 °, γ = 119.91 °
Li: neighbours 3 to 4 O at 1.81–2.39 Å
V: neighbours 6 O at 1.76–2.02 Å
P: neighbours 4 O at 1.46–1.62 Å
O: neighbours 1 to 2 P at 1.46–1.62 Å, 0 to 2 Li at 1.81–2.39 Å, 0 to 1 V at 1.76–2.02 Å
Volume 556.6 Å³ per formula unit, formation energy -2.477 eV/atom

---

NaPrEuWO6
Space group Pnnn (No. 48), 40 atoms in the conventional cell
Cell: a = 8.138 Å, b = 8.242 Å, c = 8.280 Å
Na ×2; neighbours 4 O at 2.34 Å
Na ×2; neighbours 4 O at 2.46 Å
Pr ×4; neighbours 6 O at 2.30–2.34 Å
Eu ×2; neighbours 8 O at 2.57–2.71 Å
Eu ×2; neighbours 12 O at 2.65–3.19 Å
W ×4; neighbours 6 O at 1.91–1.94 Å
O ×8; neighbours 1 W at 1.94 Å, 1 Pr at 2.30 Å, 2 Eu at 2.57–2.65 Å
O ×8; neighbours 1 W at 1.91 Å, 1 Na at 2.34 Å, 1 Pr at 2.34 Å, 1 Eu at 2.83 Å
O ×8; neighbours 1 W at 1.92 Å, 1 Pr at 2.33 Å, 1 Na at 2.46 Å, 2 Eu at 2.71–3.19 Å
Volume 138.8 Å³ per formula unit, formation energy -2.858 eV/atom

---

EuSeO4
Space group P2_1/c (No. 14), 24 atoms in the conventional cell
Cell: a = 6.832 Å, b = 7.317 Å, c = 8.604 Å, β = 127.07 °
Eu ×4; neighbours 10 O at 2.55–3.28 Å
Se ×4; neighbours 4 O at 1.63–1.65 Å
O ×4; neighbours 1 Se at 1.64 Å, 3 Eu at 2.56–3.28 Å
O ×4; neighbours 1 Se at 1.65 Å, 3 Eu at 2.62–2.98 Å
O ×4; neighbours 1 Se at 1.63 Å, 2 Eu at 2.55–2.66 Å
O ×4; neighbours 1 Se at 1.63 Å, 2 Eu at 2.57–2.64 Å
Volume 85.8 Å³ per formula unit, formation energy -1.958 eV/atom